## Crystal structure (computed, machine-learned potential, ±0.05 eV per atom)

### Mg6AlC
Space group Cm (No. 8), 32 atoms in the conventional cell
Cell: a = 22.127 Å, b = 4.432 Å, c = 6.310 Å, β = 96.24 °
Mg ×2 at 0.4928 0.0000 0.2986; neighbours 1 C at 2.15 Å, 8 Mg at 2.97–3.22 Å, 2 Al at 3.21 Å
Mg ×2 at 0.5503 0.5000 0.0574; neighbours 3 Al at 3.00–3.21 Å, 9 Mg at 3.04–3.40 Å
Mg ×2 at 0.7049 0.5000 0.1199; neighbours 2 C at 2.22 Å, 12 Mg at 3.07–3.40 Å
Mg ×2 at 0.6310 0.0000 0.3352; neighbours 1 C at 2.20 Å, 2 Al at 2.99 Å, 10 Mg at 3.04–3.24 Å
Mg ×2 at 0.6314 0.0000 0.8372; neighbours 1 C at 2.19 Å, 2 Al at 3.00 Å, 10 Mg at 3.14–3.26 Å
Mg ×2 at 0.4876 0.0000 0.7872; neighbours 1 C at 2.15 Å, 8 Mg at 3.03–3.22 Å, 2 Al at 3.14 Å
Mg ×2 at 0.7701 0.0000 0.3947; neighbours 1 C at 2.22 Å, 12 Mg at 3.04–3.41 Å
Mg ×2 at 0.7782 0.0000 0.9171; neighbours 1 C at 2.21 Å, 1 Al at 2.99 Å, 11 Mg at 3.04–3.31 Å
Mg ×2 at 0.9245 0.0000 0.5068; neighbours 2 C at 2.22 Å, 9 Mg at 3.06–3.41 Å, 2 Al at 3.15–3.18 Å
Mg ×2 at 0.8502 0.5000 0.7143; neighbours 1 C at 2.17 Å, 10 Mg at 3.03–3.37 Å, 2 Al at 3.10 Å
Mg ×2 at 0.8580 0.5000 0.2218; neighbours 1 C at 2.18 Å, 2 Al at 2.96 Å, 10 Mg at 2.97–3.38 Å
Mg ×2 at 0.7078 0.5000 0.6239; neighbours 1 Al at 2.94 Å, 11 Mg at 3.06–3.23 Å
Al ×2 at 0.5742 0.5000 0.5642; neighbours 9 Mg at 2.94–3.21 Å
Al ×2 at 0.9138 0.0000 0.0006; neighbours 10 Mg at 2.96–3.18 Å
C ×2 at 0.9223 0.5000 0.5084; neighbours 6 Mg at 2.15–2.22 Å
C ×2 at 0.7010 0.0000 0.1127; neighbours 6 Mg at 2.19–2.22 Å
Volume 153.8 Å³ per formula unit, formation energy 0.93 eV per formula unit


## Crystal structures (±0.05 eV/atom)

### Cd3Ga
Space group I4/mmm (No. 139), 8 atoms in the conventional cell
Cell: a = 4.338 Å, c = 8.689 Å
Cd ×4; neighbours 8 Cd at 3.07 Å, 4 Ga at 3.07 Å
Cd ×2; neighbours 4 Ga at 3.07 Å, 8 Cd at 3.07 Å
Ga ×2; neighbours 12 Cd at 3.07 Å
Volume 81.8 Å³ per formula unit, formation energy 0.050 eV/atom
Same arrangement of atoms: Pm3Er, Mg3Al, PdAg3, Cd3Bi

---

### LiBiP4O12
Space group P2_1 (No. 4), 36 atoms in the conventional cell
Cell: a = 7.783 Å, b = 8.848 Å, c = 7.826 Å, β = 100.35 °
Li ×2; neighbours 4 O at 1.83–2.05 Å
Bi ×2; neighbours 7 O at 2.26–2.59 Å
P ×2; neighbours 4 O at 1.47–1.59 Å
P ×2; neighbours 4 O at 1.47–1.61 Å
P ×2; neighbours 4 O at 1.49–1.59 Å
P ×2; neighbours 4 O at 1.48–1.60 Å
O ×2; neighbours 1 P at 1.51 Å, 1 Bi at 2.26 Å
O ×2; neighbours 1 P at 1.50 Å, 1 Bi at 2.26 Å
O ×2; neighbours 1 P at 1.47 Å, 1 Bi at 2.43 Å
O ×2; neighbours 2 P at 1.59 Å
O ×2; neighbours 2 P at 1.59 Å
O ×2; neighbours 1 P at 1.48 Å, 1 Li at 1.92 Å, 1 Bi at 2.59 Å
O ×2; neighbours 2 P at 1.59 Å
O ×2; neighbours 1 P at 1.49 Å, 1 Li at 2.05 Å, 1 Bi at 2.45 Å
O ×2; neighbours 1 P at 1.49 Å, 1 Bi at 2.29 Å
O ×2; neighbours 1 P at 1.47 Å, 1 Li at 1.83 Å
O ×2; neighbours 1 P at 1.49 Å, 1 Li at 2.02 Å, 1 Bi at 2.52 Å
O ×2; neighbours 2 P at 1.59 Å
Volume 265.1 Å³ per formula unit, formation energy −2.288 eV/atom

---

### CsZnFeF6
Space group Imma (No. 74), 36 atoms in the conventional cell
Cell: a = 7.261 Å, b = 7.379 Å, c = 10.401 Å
Cs ×4; neighbours 18 F at 3.06–3.75 Å
Zn ×4; neighbours 6 F at 1.97–2.04 Å
Fe ×4; neighbours 6 F at 1.90–1.95 Å
F ×4; neighbours 2 Fe at 1.95 Å, 3 Cs at 3.35–3.68 Å
F ×4; neighbours 2 Zn at 1.97 Å, 3 Cs at 3.06–3.74 Å
F ×16; neighbours 1 Fe at 1.90 Å, 1 Zn at 2.04 Å, 3 Cs at 3.16–3.75 Å
Volume 139.3 Å³ per formula unit, formation energy −2.787 eV/atom

---

### Ba2Fe2O5
Space group Imma (No. 74), 36 atoms in the conventional cell
Cell: a = 5.745 Å, b = 15.517 Å, c = 5.833 Å
Ba ×8; neighbours 10 O at 2.62–3.25 Å
Fe ×4; neighbours 6 O at 2.05–2.16 Å
Fe ×4; neighbours 4 O at 1.85 Å
O ×8; neighbours 2 Fe at 2.05 Å, 4 Ba at 2.65–2.81 Å
O ×8; neighbours 2 Fe at 1.85–2.16 Å, 4 Ba at 2.62–3.25 Å
O ×4; neighbours 2 Fe at 1.85 Å, 4 Ba at 2.91 Å
Volume 130.0 Å³ per formula unit, formation energy −2.368 eV/atom